## Crystal structures (computed, ±1.2 kcal/mol per atom)

### Mg6CeCo
Space group Pm (No. 6), 8 atoms in the conventional cell
Cell: a = 7.108 Å, b = 3.324 Å, c = 7.922 Å, β = 106.00 °
Ce ×1 at 0.7573 0.5000 0.9564; neighbours 2 Co at 2.56 Å, 10 Mg at 3.30–3.84 Å, 2 Ce at 3.32 Å
Mg ×1 at 0.8717 0.0000 0.6024; neighbours 9 Mg at 2.99–3.32 Å, 1 Co at 3.03 Å, 2 Ce at 3.54 Å
Mg ×1 at 0.4489 0.0000 0.5954; neighbours 9 Mg at 2.99–3.32 Å, 2 Ce at 3.51 Å
Mg ×1 at 0.1896 0.0000 0.1238; neighbours 1 Co at 2.81 Å, 8 Mg at 2.96–3.32 Å, 2 Ce at 3.42 Å
Mg ×1 at 0.5734 0.5000 0.2963; neighbours 2 Co at 2.70 Å, 8 Mg at 3.17–3.32 Å, 1 Ce at 3.30 Å
Mg ×1 at 0.0917 0.5000 0.3963; neighbours 2 Co at 2.61 Å, 9 Mg at 2.96–3.32 Å, 1 Ce at 3.64 Å
Mg ×1 at 0.2339 0.5000 0.8176; neighbours 9 Mg at 3.03–3.32 Å, 2 Ce at 3.58–3.84 Å
Co ×1 at 0.8334 0.0000 0.2119; neighbours 2 Ce at 2.56 Å, 6 Mg at 2.61–3.03 Å, 2 Co at 3.32 Å
Volume 179.9 Å³ per formula unit, formation energy 3 kcal/mol

---

### Mg14CeCo
Space group Amm2 (No. 38), 32 atoms in the conventional cell
Cell: a = 10.271 Å, b = 6.089 Å, c = 11.576 Å
Ce ×2 at 0.5000 0.0000 0.6880; neighbours 2 Co at 3.07 Å, 14 Mg at 3.19–3.98 Å
Mg ×2 at 0.0000 0.5000 0.6722; neighbours 12 Mg at 3.05–3.39 Å
Mg ×2 at 0.0000 0.0000 0.6665; neighbours 12 Mg at 3.05–3.32 Å
Mg ×4 at 0.5000 0.7622 0.9418; neighbours 1 Co at 2.83 Å, 8 Mg at 2.90–3.33 Å, 2 Ce at 3.27 Å
Mg ×4 at 0.0000 0.7452 0.9199; neighbours 10 Mg at 2.99–3.32 Å
Mg ×8 at 0.7496 0.2526 0.5774; neighbours 10 Mg at 3.01–3.48 Å, 1 Co at 3.10 Å, 1 Ce at 3.25 Å
Mg ×4 at 0.7087 0.5000 0.8102; neighbours 1 Co at 2.82 Å, 9 Mg at 3.08–3.48 Å, 2 Ce at 3.98 Å
Mg ×4 at 0.7645 0.0000 0.8331; neighbours 11 Mg at 3.04–3.34 Å, 1 Ce at 3.19 Å
Co ×2 at 0.5000 0.5000 0.6520; neighbours 8 Mg at 2.82–3.10 Å, 2 Ce at 3.07 Å
Volume 362.0 Å³ per formula unit, formation energy 21 kcal/mol

---

### CeMn5Co7
Space group Imm2 (No. 44), 26 atoms in the conventional cell
Cell: a = 4.678 Å, b = 8.511 Å, c = 8.387 Å
Ce ×2 at 0.0000 0.0000 0.9959; neighbours 10 Co at 2.97–3.07 Å, 10 Mn at 3.01–3.25 Å, 2 Ce at 4.68 Å
Mn ×8 at 0.7477 0.7544 0.7504; neighbours 3 Mn at 2.32–2.48 Å, 7 Co at 2.40–2.62 Å, 2 Ce at 3.16–3.25 Å
Mn ×2 at 0.5000 0.0000 0.2222; neighbours 4 Mn at 2.48 Å, 6 Co at 2.61–2.71 Å, 2 Ce at 3.01 Å
Co ×2 at 0.0000 0.0000 0.6414; neighbours 9 Co at 2.36–2.88 Å, 4 Mn at 2.57 Å, 1 Ce at 2.97 Å
Co ×2 at 0.0000 0.0000 0.3600; neighbours 7 Co at 2.36–2.87 Å, 6 Mn at 2.61 Å, 1 Ce at 3.05 Å
Co ×4 at 0.5000 0.8611 0.4997; neighbours 8 Co at 2.36–2.88 Å, 5 Mn at 2.57–2.61 Å, 1 Ce at 3.07 Å
Co ×2 at 0.5000 0.0000 0.7766; neighbours 4 Mn at 2.40 Å, 6 Co at 2.60–2.74 Å, 2 Ce at 2.98 Å
Co ×4 at 0.0000 0.2672 0.5015; neighbours 5 Mn at 2.41–2.71 Å, 5 Co at 2.56–2.74 Å, 2 Ce at 3.07 Å
Volume 167.0 Å³ per formula unit, formation energy 10 kcal/mol

---

### CeMn4Co8
Space group I4/mmm (No. 139), 26 atoms in the conventional cell
Cell: a = 8.579 Å, c = 4.690 Å
Ce ×2 at 0.0000 0.0000 0.0000; neighbours 8 Mn at 3.09 Å, 12 Co at 3.12–3.25 Å, 2 Ce at 4.69 Å
Mn ×8 at 0.0000 0.7656 0.5000; neighbours 8 Co at 2.45–2.59 Å, 2 Mn at 2.84 Å, 2 Ce at 3.09 Å
Co ×8 at 0.2500 0.2500 0.7500; neighbours 6 Co at 2.34–2.63 Å, 4 Mn at 2.45 Å, 2 Ce at 3.25 Å
Co ×8 at 0.0000 0.3636 0.0000; neighbours 9 Co at 2.34–2.87 Å, 4 Mn at 2.56–2.59 Å, 1 Ce at 3.12 Å
Volume 172.6 Å³ per formula unit, formation energy -9 kcal/mol

---

### CeMo2Co10
Space group Immm (No. 71), 26 atoms in the conventional cell
Cell: a = 4.661 Å, b = 8.434 Å, c = 8.451 Å
Ce ×2 at 0.0000 0.5000 0.5000; neighbours 18 Co at 2.94–3.20 Å, 2 Mo at 3.03 Å, 2 Ce at 4.66 Å
Co ×4 at 0.5000 0.5000 0.2879; neighbours 8 Co at 2.43–2.64 Å, 2 Mo at 2.71 Å, 2 Ce at 2.94 Å
Co ×4 at 0.0000 0.7773 0.0000; neighbours 8 Co at 2.42–2.62 Å, 2 Mo at 2.60 Å, 2 Ce at 2.99 Å
Co ×8 at 0.7500 0.7500 0.2500; neighbours 8 Co at 2.33–2.58 Å, 2 Mo at 2.58 Å, 2 Ce at 3.20 Å
Co ×4 at 0.0000 0.5000 0.8596; neighbours 9 Co at 2.37–2.64 Å, 4 Mo at 2.87 Å, 1 Ce at 3.04 Å
Mo ×4 at 0.5000 0.3594 0.0000; neighbours 1 Mo at 2.37 Å, 12 Co at 2.58–2.87 Å, 1 Ce at 3.03 Å
Volume 166.1 Å³ per formula unit, formation energy -9 kcal/mol

---

### Tl5Co2CeN12O24
Space group P2/c (No. 13), 88 atoms in the conventional cell
Cell: a = 10.525 Å, b = 11.428 Å, c = 14.878 Å, β = 133.94 °
Ce ×2 at 0.5000 0.3256 0.7500; neighbours 8 O at 2.43–2.52 Å
Tl ×2 at 0.0000 0.7932 0.7500; neighbours 6 O at 2.82–3.14 Å
Tl ×2 at 0.0000 0.7857 0.2500; neighbours 6 O at 2.78–2.98 Å
Tl ×2 at 0.5000 0.2261 0.2500; neighbours 4 O at 2.68–2.94 Å
Tl ×2 at 0.0000 0.5000 0.5000; neighbours 6 O at 2.87–2.92 Å
Tl ×2 at 0.5000 0.0000 0.5000; neighbours 8 O at 2.76–3.05 Å
Co ×2 at 0.0000 0.0000 0.0000; neighbours 6 N at 1.91–2.23 Å
Co ×2 at 0.5000 0.5000 0.0000; neighbours 6 N at 1.93–2.23 Å
N ×4 at 0.6508 0.4560 0.4735; neighbours 2 O at 1.22–1.27 Å, 1 Co at 1.95 Å
N ×4 at 0.2937 0.4930 0.8224; neighbours 2 O at 1.22–1.26 Å, 1 Co at 1.93 Å
N ×4 at 0.8111 0.9936 0.8188; neighbours 2 O at 1.24 Å, 1 Co at 1.95 Å
N ×4 at 0.0695 0.1884 0.5204; neighbours 2 O at 1.23–1.27 Å, 1 Co at 2.23 Å
N ×4 at 0.8359 0.9713 0.0146; neighbours 2 O at 1.24 Å, 1 Co at 1.91 Å
N ×4 at 0.5539 0.3103 0.0056; neighbours 2 O at 1.23–1.27 Å, 1 Co at 2.23 Å
O ×4 at 0.1599 0.5477 0.7747; neighbours 1 N at 1.22 Å
O ×4 at 0.0197 0.7435 0.5687; neighbours 1 N at 1.23 Å, 2 Tl at 2.90–2.92 Å
O ×4 at 0.8404 0.9771 0.2536; neighbours 1 N at 1.25 Å, 3 Tl at 2.78–3.14 Å
O ×4 at 0.2411 0.6226 0.4656; neighbours 1 N at 1.22 Å, 1 Tl at 2.98 Å
O ×4 at 0.4053 0.2522 0.4079; neighbours 1 N at 1.23 Å, 1 Tl at 3.05 Å
O ×4 at 0.2238 0.8719 0.4973; neighbours 1 N at 1.25 Å, 2 Tl at 2.83–2.94 Å
O ×4 at 0.2889 0.5739 0.2523; neighbours 1 N at 1.26 Å, 1 Ce at 2.52 Å, 1 Tl at 2.87 Å
O ×4 at 0.6437 0.5060 0.3939; neighbours 1 N at 1.27 Å, 1 Ce at 2.47 Å, 1 Tl at 2.89 Å
O ×4 at 0.5571 0.7438 0.4325; neighbours 1 N at 1.27 Å, 1 Ce at 2.47 Å
O ×4 at 0.7936 0.9460 0.5427; neighbours 1 N at 1.24 Å, 2 Tl at 2.76–2.82 Å
O ×4 at 0.2165 0.7736 0.1207; neighbours 1 N at 1.27 Å, 1 Ce at 2.43 Å
O ×4 at 0.6573 0.0333 0.2632; neighbours 1 N at 1.24 Å, 2 Tl at 2.68–3.04 Å
Volume 644.3 Å³ per formula unit, formation energy -537 kcal/mol